## Lowest-energy products of mixtures of solids, 0 K (computed, machine-learned potential)

PdI2 + KI: no products of lower energy found
ZrCl4 + SbCl5: no products of lower energy found
PbO2 + Ti -> Pb + TiO2   -162 ± 1.8 kcal/mol
WF6 + XeF6: no products of lower energy found
MgI2 + Zn: no products of lower energy found
2 FeF3 + 3 Mg -> 2 Fe + 3 MgF2   -332 ± 5 kcal/mol
3 RuTe2 + 4 Gd -> 3 Ru + 2 Gd2Te3   -287 ± 11 kcal/mol
2 TlF3 + 3 Ba -> 2 Tl + 3 BaF2   -519 ± 5 kcal/mol


Li2S + CuS: no products of lower energy found
LiI + EuI2: no products of lower energy found
CrO3 + 3 Ca → Cr + 3 CaO   -13.67 ± 0.14 eV
Ag2Te + MgTe: no products of lower energy found


ZnS + Ca → Zn + CaS   -65 ± 2 kcal/mol
3 WS2 + 4 Ce → 3 W + 2 Ce2S3   -382 ± 10 kcal/mol
NiI2 + 2 Cs → Ni + 2 CsI   -143 ± 2 kcal/mol
2 RhCl3 + 3 Fe → 2 Rh + 3 FeCl2   -100 ± 5 kcal/mol


HfF4 + Ru: no products of lower energy found
Y2S3 + Tl: no products of lower energy found
2 MnO2 + Dy2O3 -> Dy2Mn2O7   -31 ± 4 kcal/mol
ZnS + 3 Pd -> PdS + Pd2Zn   -8 ± 4 kcal/mol
MgCl2 + Re: no products of lower energy found
CoO + Tb2O3: no products of lower energy found
AlF3 + YF3: no products of lower energy found
BaSe + PdSe2: no products of lower energy found


In2S3 + 3 Ca → 2 In + 3 CaS   -11.07 ± 0.3 eV
BN + Zr3N4: no products of lower energy found
EuSe + Ru: no products of lower energy found
Sr3N2 + AcN: no products of lower energy found


DyF3 + RuF3: no products of lower energy found

Nd2S3 + NiS: no products of lower energy found